## Crystal structures (calculated, ±1.2 kcal/mol per atom)

BeHf2Re
Space group Imm2 (No. 44), 8 atoms in the conventional cell
Cell: a = 3.376 Å, b = 7.511 Å, c = 5.407 Å
Hf ×4 at 0.5000 0.7953 0.1797
Be ×2 at 0.5000 0.5000 0.9282
Re ×2 at 0.0000 0.5000 0.2125
Volume 68.5 Å³ per formula unit, formation energy 5 kcal/mol

BeHfRh2
Space group Fm-3m (No. 225), 16 atoms in the conventional cell
Cell: a = 6.068 Å
Hf ×4 at 0.0000 0.0000 0.5000
Be ×4 at 0.0000 0.0000 0.0000
Rh ×8 at 0.7500 0.7500 0.7500
Volume 55.9 Å³ per formula unit, formation energy -73 kcal/mol